Relaxed crystal structures (calculated, ±0.03 eV per atom)

### Na3B6ClO10
Space group P2_12_12_1 (No. 19), 80 atoms in the conventional cell
Cell: a = 7.388 Å, b = 9.871 Å, c = 12.735 Å
Na ×4 at 0.5565 0.7075 0.2577; neighbours 6 O at 2.34–2.95 Å, 1 Cl at 2.72 Å
Na ×4 at 0.0291 0.7614 0.2464; neighbours 4 O at 2.36–2.60 Å, 2 Cl at 2.79–2.84 Å
Na ×4 at 0.9038 0.5079 0.0631; neighbours 5 O at 2.37–2.66 Å, 1 Cl at 2.79 Å
B ×4 at 0.7546 0.9997 0.2576; neighbours 3 O at 1.36 Å
B ×4 at 0.9736 0.2351 0.9800; neighbours 3 O at 1.36 Å
B ×4 at 0.2534 0.6312 0.9087; neighbours 4 O at 1.44–1.50 Å
B ×4 at 0.8813 0.0027 0.9334; neighbours 4 O at 1.45–1.51 Å
B ×4 at 0.9865 0.7714 0.9747; neighbours 3 O at 1.36 Å
B ×4 at 0.2404 0.3700 0.9102; neighbours 4 O at 1.44–1.50 Å
Cl ×4 at 0.8252 0.5205 0.2771; neighbours 4 Na at 2.72–2.84 Å
O ×4 at 0.8171 0.0008 0.0458; neighbours 3 B at 1.50 Å
O ×4 at 0.8788 0.7624 0.0621; neighbours 2 B at 1.37–1.45 Å, 2 Na at 2.52–2.60 Å
O ×4 at 0.8643 0.2402 0.0668; neighbours 2 B at 1.37–1.45 Å, 2 Na at 2.51–2.66 Å
O ×4 at 0.7571 0.8784 0.2060; neighbours 2 B at 1.37–1.46 Å, 2 Na at 2.34–2.37 Å
O ×4 at 0.7289 0.1184 0.2040; neighbours 2 B at 1.37–1.46 Å, 2 Na at 2.34–2.36 Å
O ×4 at 0.9995 0.8862 0.9162; neighbours 2 B at 1.36–1.46 Å, 1 Na at 2.44 Å
O ×4 at 0.7753 0.0038 0.3640; neighbours 2 B at 1.36–1.46 Å, 1 Na at 2.55 Å
O ×4 at 0.9827 0.1263 0.9153; neighbours 2 B at 1.36–1.45 Å, 1 Na at 2.61 Å
O ×4 at 0.0732 0.6553 0.9476; neighbours 2 B at 1.36–1.44 Å, 2 Na at 2.42–2.95 Å
O ×4 at 0.0636 0.3515 0.9566; neighbours 2 B at 1.36–1.44 Å, 2 Na at 2.37–2.75 Å
Volume 232.2 Å³ per formula unit, formation energy -52.62 eV per formula unit

---

### K2SbF5
Space group P2_1 (No. 4), 176 atoms in the conventional cell
Cell: a = 17.046 Å, b = 6.428 Å, c = 27.841 Å, β = 100.48 °
K: neighbours 6 to 10 F at 2.53–3.43 Å
Sb: neighbours 5 F at 1.95–2.11 Å
F: neighbours 1 Sb at 1.95–2.11 Å, 3 to 4 K at 2.53–3.43 Å
Volume 136.3 Å³ per formula unit, formation energy -22.34 eV per formula unit